Crystal structure (calculated, machine-learned potential, ±0.03 eV per atom)

Li5Cl3O
Space group I4/mcm (No. 140), 36 atoms in the conventional cell
Cell: a = 6.931 Å, c = 11.523 Å
Li ×4 at 0.0000 0.0000 0.0000; neighbours 6 Cl at 2.49–2.88 Å
Li ×16 at 0.1408 0.6408 0.1590; neighbours 1 O at 1.73 Å, 3 Cl at 2.38–2.87 Å
Cl ×4 at 0.5000 0.5000 0.2500; neighbours 10 Li at 2.87 Å
Cl ×8 at 0.2043 0.7043 0.5000; neighbours 4 Li at 2.38–2.49 Å
O ×4 at 0.0000 0.5000 0.2500; neighbours 4 Li at 1.73 Å
Volume 138.4 Å³ per formula unit, formation energy −17.62 eV per formula unit